Mixtures of solids and their lowest-energy products at 0 K (computed)

Sm2O3 + Fe: no products of lower energy found
Sb2Se3 + 6 Na → 2 Sb + 3 Na2Se   -967 ± 40 kJ/mol
HgS + Li2S: no products of lower energy found

6 PuSe2 + 4 Bi → Bi4Se3 + 3 Pu2Se3   -83 ± 80 kJ/mol
B2O3 + Na2O → 2 NaBO2   -260 ± 13 kJ/mol
MnTe + CaTe: no products of lower energy found
PmBr3 + BaBr2: no products of lower energy found
YBr3 + Cd: no products of lower energy found
EuN + Be3N2: no products of lower energy found

USe3 + Y2Se3: no products of lower energy found
CoCl2 + BCl3: no products of lower energy found